Relaxed crystal structure (calculated, ±0.03 eV/atom)

### BaCaI4
Space group Cmc2_1 (No. 36), 24 atoms in the conventional cell
Cell: a = 6.043 Å, b = 21.840 Å, c = 8.012 Å
Ba ×4 at 0.5000 0.6732 0.5831; neighbours 9 I at 3.46–4.20 Å
Ca ×4 at 0.5000 0.9101 0.4993; neighbours 6 I at 3.04–3.15 Å
I ×4 at 0.5000 0.6036 0.9806; neighbours 2 Ca at 3.04 Å, 1 Ba at 3.53 Å
I ×4 at 0.5000 0.9592 0.1351; neighbours 2 Ca at 3.05–3.11 Å, 2 Ba at 4.20 Å
I ×4 at 0.5000 0.8240 0.8054; neighbours 1 Ca at 3.09 Å, 3 Ba at 3.74 Å
I ×4 at 0.5000 0.7885 0.2869; neighbours 1 Ca at 3.15 Å, 3 Ba at 3.46–3.53 Å
Volume 264.3 Å³ per formula unit, formation energy -1.889 eV/atom